# Crystal structures (calculated, from a machine-learned potential, ±0.05 eV per atom)

### DyPd2
Space group I4/mmm (No. 139), 6 atoms in the conventional cell
Cell: a = 3.867 Å, c = 8.367 Å
Dy ×2 at 0.0000 0.0000 0.0000; neighbours 8 Pd at 2.85 Å, 4 Dy at 3.87 Å
Pd ×4 at 0.0000 0.5000 0.2500; neighbours 4 Pd at 2.73 Å, 4 Dy at 2.85 Å
Volume 62.6 Å³ per formula unit, formation energy -1.81 eV per formula unit

### VNi2Al
Space group Fm-3m (No. 225), 16 atoms in the conventional cell
Cell: a = 5.784 Å
Al ×4 at 0.0000 0.0000 0.5000; neighbours 8 Ni at 2.50 Å, 6 V at 2.89 Å
V ×4 at 0.0000 0.5000 0.5000; neighbours 8 Ni at 2.50 Å, 6 Al at 2.89 Å
Ni ×8 at 0.7500 0.2500 0.2500; neighbours 4 V at 2.50 Å, 4 Al at 2.50 Å, 6 Ni at 2.89 Å
Volume 48.4 Å³ per formula unit, formation energy -1.56 eV per formula unit


# Crystal structure (±0.03 eV per atom)

### CsRb2Sb4F15
Space group P2_1/c (No. 14), 88 atoms in the conventional cell
Cell: a = 7.880 Å, b = 27.881 Å, c = 7.930 Å, β = 116.69 °
Cs ×4 at 0.2851 0.5700 0.7833
Rb ×4 at 0.1368 0.2860 0.6222
Rb ×4 at 0.3263 0.6489 0.3460
Sb ×4 at 0.2194 0.4294 0.6869
Sb ×4 at 0.1474 0.3590 0.1465
Sb ×4 at 0.7479 0.5016 0.7546
Sb ×4 at 0.6222 0.2906 0.1108
F ×4 at 0.2808 0.4335 0.9563
F ×4 at 0.0184 0.3858 0.6637
F ×4 at 0.3960 0.3758 0.7702
F ×4 at 0.1550 0.3937 0.4021
F ×4 at 0.1898 0.3048 0.3114
F ×4 at 0.4242 0.3657 0.2699
F ×4 at 0.1785 0.3084 0.9842
F ×4 at 0.5393 0.4785 0.8241
F ×4 at 0.8896 0.4547 0.9446
F ×4 at 0.6220 0.4543 0.5561
F ×4 at 0.9605 0.4900 0.6767
F ×4 at 0.8092 0.3333 0.0504
F ×4 at 0.7672 0.3196 0.3561
F ×4 at 0.8188 0.2438 0.1666
F ×4 at 0.5408 0.2411 0.2522
Volume 389.2 Å³ per formula unit, formation energy -58.36 eV per formula unit